Crystal structures (computed, ±0.05 eV/atom)

Mg14VSn
Space group P-6m2 (No. 187), 16 atoms in the conventional cell
Cell: a = 6.309 Å, c = 10.146 Å
Mg ×3 at 0.0003 0.5002 0.0000; neighbours 10 Mg at 3.09–3.16 Å, 2 V at 3.15 Å
Mg ×3 at 0.9986 0.4993 0.5000; neighbours 10 Mg at 3.12–3.18 Å, 2 Sn at 3.15 Å
Mg ×6 at 0.1635 0.8365 0.2449; neighbours 1 V at 3.06 Å, 10 Mg at 3.09–3.21 Å, 1 Sn at 3.15 Å
Mg ×2 at 0.6667 0.3333 0.2498; neighbours 12 Mg at 3.12–3.16 Å
V ×1 at 0.0000 0.0000 0.0000; neighbours 12 Mg at 3.06–3.15 Å
Sn ×1 at 0.0000 0.0000 0.5000; neighbours 12 Mg at 3.15 Å
Volume 349.7 Å³ per formula unit, formation energy 0.044 eV/atom
Same arrangement of atoms: Mg14CeGa, LiMg14Nb, RbMg14Cr, Mg14FeZn

Mg14VSn
Space group Amm2 (No. 38), 32 atoms in the conventional cell
Cell: a = 10.254 Å, b = 6.215 Å, c = 10.954 Å
Mg ×2 at 0.0000 0.5000 0.6675; neighbours 12 Mg at 3.11–3.18 Å
Mg ×2 at 0.0000 0.0000 0.6670; neighbours 12 Mg at 3.11–3.21 Å
Mg ×4 at 0.5000 0.7510 0.4153; neighbours 8 Mg at 3.09–3.15 Å, 2 Sn at 3.11–3.18 Å, 2 V at 3.13–3.17 Å
Mg ×4 at 0.0000 0.7510 0.4185; neighbours 12 Mg at 3.09–3.20 Å
Mg ×8 at 0.2569 0.7455 0.5836; neighbours 10 Mg at 3.05–3.21 Å, 1 V at 3.06 Å, 1 Sn at 3.10 Å
Mg ×4 at 0.2544 0.0000 0.3298; neighbours 1 V at 3.08 Å, 11 Mg at 3.10–3.20 Å
Mg ×4 at 0.2480 0.5000 0.3336; neighbours 11 Mg at 3.11–3.16 Å, 1 Sn at 3.15 Å
V ×2 at 0.5000 0.5000 0.6675; neighbours 10 Mg at 3.06–3.17 Å, 2 Sn at 3.11 Å
Sn ×2 at 0.5000 0.0000 0.6692; neighbours 10 Mg at 3.10–3.18 Å, 2 V at 3.11 Å
Volume 349.0 Å³ per formula unit, formation energy 0.040 eV/atom

Mg14WSn
Space group P-6m2 (No. 187), 16 atoms in the conventional cell
Cell: a = 6.244 Å, c = 10.067 Å
Mg ×3 at 0.6673 0.8337 0.0000; neighbours 10 Mg at 3.08–3.19 Å, 2 Sn at 3.12 Å
Mg ×3 at 0.6656 0.8328 0.5000; neighbours 10 Mg at 3.04–3.13 Å, 2 W at 3.12 Å
Mg ×6 at 0.8275 0.1725 0.2591; neighbours 1 W at 2.98 Å, 10 Mg at 3.01–3.23 Å, 1 Sn at 3.14 Å
Mg ×2 at 0.3333 0.6667 0.2480; neighbours 12 Mg at 3.08–3.12 Å
Sn ×1 at 0.6667 0.3333 0.0000; neighbours 12 Mg at 3.12 Å
W ×1 at 0.6667 0.3333 0.5000; neighbours 12 Mg at 2.98–3.12 Å
Volume 340.0 Å³ per formula unit, formation energy 0.113 eV/atom
Same arrangement of atoms: Mg14VCd, LiMg14Y, CaMg14Mn, LiMg14La

Mg6WSn
Space group Amm2 (No. 38), 16 atoms in the conventional cell
Cell: a = 4.974 Å, b = 6.126 Å, c = 10.542 Å
Mg ×4 at 0.5000 0.2618 0.0846; neighbours 2 Sn at 2.92–3.18 Å, 8 Mg at 2.92–3.21 Å, 2 W at 3.02 Å
Mg ×2 at 0.5000 0.5000 0.8319; neighbours 10 Mg at 3.04–3.06 Å, 2 Sn at 3.06 Å
Mg ×4 at 0.0000 0.2538 0.9200; neighbours 8 Mg at 3.02–3.11 Å, 2 W at 3.02–3.07 Å, 2 Sn at 3.10 Å
Mg ×2 at 0.0000 0.5000 0.6662; neighbours 10 Mg at 3.03–3.08 Å, 2 W at 3.06 Å
Sn ×2 at 0.5000 0.5000 0.3242; neighbours 10 Mg at 2.92–3.18 Å, 2 W at 2.98 Å
W ×2 at 0.0000 0.5000 0.1685; neighbours 2 Sn at 2.98 Å, 10 Mg at 3.02–3.07 Å
Volume 160.6 Å³ per formula unit, formation energy 0.220 eV/atom

Mg14WSn
Space group Amm2 (No. 38), 32 atoms in the conventional cell
Cell: a = 10.249 Å, b = 6.130 Å, c = 10.847 Å
Mg ×2 at 0.0000 0.5000 0.6662; neighbours 12 Mg at 3.07–3.23 Å
Mg ×2 at 0.0000 0.0000 0.6678; neighbours 12 Mg at 3.07–3.19 Å
Mg ×4 at 0.5000 0.7509 0.4159; neighbours 8 Mg at 3.05–3.18 Å, 2 Sn at 3.06–3.17 Å, 2 W at 3.11–3.12 Å
Mg ×4 at 0.0000 0.7475 0.4189; neighbours 12 Mg at 3.03–3.22 Å
Mg ×8 at 0.2609 0.7569 0.5841; neighbours 10 Mg at 2.98–3.23 Å, 1 W at 3.01 Å, 1 Sn at 3.06 Å
Mg ×4 at 0.2428 0.0000 0.3333; neighbours 11 Mg at 3.07–3.18 Å, 1 Sn at 3.17 Å
Mg ×4 at 0.2595 0.5000 0.3271; neighbours 1 W at 3.02 Å, 11 Mg at 3.03–3.22 Å
Sn ×2 at 0.5000 0.5000 0.6716; neighbours 10 Mg at 3.06–3.17 Å, 2 W at 3.07 Å
W ×2 at 0.5000 0.0000 0.6670; neighbours 10 Mg at 3.01–3.12 Å, 2 Sn at 3.07 Å
Volume 340.8 Å³ per formula unit, formation energy 0.127 eV/atom

Mg6WSn
Space group Amm2 (No. 38), 16 atoms in the conventional cell
Cell: a = 5.085 Å, b = 5.885 Å, c = 10.763 Å
Mg ×4 at 0.0000 0.2515 0.4199; neighbours 8 Mg at 2.93–3.12 Å, 2 W at 3.06–3.08 Å, 2 Sn at 3.06 Å
Mg ×4 at 0.5000 0.7368 0.0827; neighbours 8 Mg at 2.79–3.21 Å, 2 W at 3.05 Å, 2 Sn at 3.12 Å
Mg ×2 at 0.5000 0.0000 0.3316; neighbours 10 Mg at 2.94–3.09 Å, 2 Sn at 3.08 Å
Mg ×2 at 0.5000 0.5000 0.3218; neighbours 10 Mg at 2.93–3.21 Å, 2 W at 3.02 Å
Sn ×2 at 0.0000 0.0000 0.1699; neighbours 2 W at 2.94 Å, 10 Mg at 3.06–3.12 Å
W ×2 at 0.0000 0.5000 0.1707; neighbours 2 Sn at 2.94 Å, 10 Mg at 3.02–3.08 Å
Volume 161.0 Å³ per formula unit, formation energy 0.240 eV/atom